Median bond lengths in relaxed crystals (computed)

| bond | neighbours | average length, median (Å) | average length, middle 80% (Å) | crystals | example |
| --- | --- | --- | --- | --- | --- |
| As–Te | 6 | 2.87 | 2.85–2.92 | 6 | As2Te3 |
| Sb–Te | 6 | 3.07 | 3.02–3.11 | 48 | Ge13Sb13Te32 |
| Bi–Te | 6 | 3.15 | 3.13–3.19 | 45 | InBi3Te4 |

---

- P(V)–N: neighbours 4, average length, median 1.64 Å, average length, middle 80% 1.63–1.66 Å, crystals 23, example Rb3P6N11
- Sb(V)–N: neighbours 4, average length, median 1.99 Å, average length, middle 80% 1.98–1.99 Å, crystals 10, example Ca2SbN3
- Bi(V)–N: neighbours 4, average length, median 2.12 Å, average length, middle 80% 2.09–2.12 Å, crystals 4, example Li7BiN4